Relaxed crystal structures (calculated, ±0.03 eV per atom)

NaSr2LaTi4O12
Space group P1 (No. 1), 20 atoms in the conventional cell
Cell: a = 5.485 Å, b = 5.491 Å, c = 7.730 Å, α = 89.93 °, β = 89.92 °, γ = 89.93 °
Na ×1 at 0.5115 0.5099 0.0034; neighbours 11 O at 2.45–2.93 Å
Sr ×1 at 0.9998 0.0073 0.5013; neighbours 12 O at 2.56–3.03 Å
Sr ×1 at 0.5055 0.5119 0.5026; neighbours 12 O at 2.54–3.02 Å
La ×1 at 0.0022 0.0033 0.0015; neighbours 12 O at 2.51–2.96 Å
Ti ×1 at 0.0087 0.5101 0.2506; neighbours 6 O at 1.85–2.06 Å
Ti ×1 at 0.5071 0.0121 0.7540; neighbours 6 O at 1.85–2.07 Å
Ti ×1 at 0.5059 0.0124 0.2528; neighbours 6 O at 1.84–2.08 Å
Ti ×1 at 0.0067 0.5082 0.7573; neighbours 6 O at 1.85–2.06 Å
O ×1 at 0.7650 0.7630 0.7436; neighbours 2 Ti at 1.93–1.97 Å, 2 Sr at 2.64–2.72 Å, 1 La at 2.72 Å, 1 Na at 2.81 Å
O ×1 at 0.2228 0.2205 0.2393; neighbours 2 Ti at 1.93–1.98 Å, 1 La at 2.51 Å, 2 Sr at 2.64–3.02 Å, 1 Na at 2.89 Å
O ×1 at 0.7680 0.7656 0.2518; neighbours 2 Ti at 1.93–1.97 Å, 1 La at 2.66 Å, 2 Sr at 2.67–2.79 Å, 1 Na at 2.77 Å
O ×1 at 0.2251 0.2231 0.7567; neighbours 2 Ti at 1.93–1.97 Å, 1 La at 2.55 Å, 2 Sr at 2.62–2.95 Å, 1 Na at 2.93 Å
O ×1 at 0.2569 0.7327 0.2138; neighbours 2 Ti at 1.85–2.08 Å, 1 Na at 2.47 Å, 1 La at 2.62 Å, 2 Sr at 2.88–3.03 Å
O ×1 at 0.7364 0.2537 0.7198; neighbours 2 Ti at 1.85–2.06 Å, 2 Sr at 2.54–2.60 Å, 1 Na at 2.88 Å, 1 La at 2.96 Å
O ×1 at 0.7337 0.2562 0.2769; neighbours 2 Ti at 1.84–2.06 Å, 2 Sr at 2.56–2.65 Å, 1 Na at 2.81 Å, 1 La at 2.94 Å
O ×1 at 0.2542 0.7351 0.7827; neighbours 2 Ti at 1.85–2.07 Å, 1 Na at 2.54 Å, 1 La at 2.63 Å, 2 Sr at 2.84–2.98 Å
O ×1 at 0.9555 0.4661 0.9983; neighbours 2 Ti at 1.90–1.99 Å, 1 Na at 2.45 Å, 2 La at 2.55–2.96 Å
O ×1 at 0.4647 0.9725 0.4979; neighbours 2 Ti at 1.92–2.01 Å, 4 Sr at 2.54–2.97 Å
O ×1 at 0.5367 0.0222 0.9983; neighbours 2 Ti at 1.90–1.97 Å, 2 La at 2.56–2.93 Å, 2 Na at 2.68–2.82 Å
O ×1 at 0.0337 0.5142 0.4975; neighbours 2 Ti at 1.91–2.01 Å, 4 Sr at 2.59–2.90 Å
Volume 232.8 Å³ per formula unit, formation energy -67.90 eV per formula unit

---

Rb3BiBr6
Space group Fm-3m (No. 225), 40 atoms in the conventional cell
Cell: a = 11.912 Å
Rb ×8 at 0.7500 0.2500 0.2500; neighbours 12 Br at 4.21 Å
Rb ×4 at 0.0000 0.5000 0.0000; neighbours 6 Br at 3.14 Å
Bi ×4 at 0.0000 0.0000 0.0000; neighbours 6 Br at 2.81 Å
Br ×24 at 0.7362 0.5000 0.0000; neighbours 1 Bi at 2.81 Å, 5 Rb at 3.14–4.21 Å
Volume 422.5 Å³ per formula unit, formation energy -14.13 eV per formula unit

---

RbAuI3
Space group C2/m (No. 12), 20 atoms in the conventional cell
Cell: a = 13.045 Å, b = 7.737 Å, c = 8.870 Å, β = 118.16 °
Rb ×4 at 0.7232 0.0000 0.2318; neighbours 9 I at 3.63–4.00 Å
Au ×2 at 0.5000 0.5000 0.0000; neighbours 4 I at 2.64 Å
Au ×2 at 0.5000 0.0000 0.5000; neighbours 6 I at 2.57–3.36 Å
I ×4 at 0.2767 0.0000 0.3595; neighbours 1 Au at 2.57 Å, 3 Rb at 3.63–4.00 Å
I ×8 at 0.5461 0.7395 0.8284; neighbours 2 Au at 2.64–3.36 Å, 3 Rb at 3.78–3.86 Å
Volume 197.3 Å³ per formula unit, formation energy -3.57 eV per formula unit

Relaxed crystal structures (±0.05 eV/atom)

Dy2CuAg3
Space group P4mm (No. 99), 6 atoms in the conventional cell
Cell: a = 3.612 Å, c = 9.148 Å
Dy ×1 at 0.5000 0.5000 0.0078; neighbours 6 Ag at 2.87–3.05 Å, 4 Cu at 2.96 Å, 4 Dy at 3.61 Å
Dy ×1 at 0.0000 0.0000 0.4951; neighbours 1 Cu at 2.95 Å, 9 Ag at 3.01–3.06 Å, 4 Dy at 3.61 Å
Cu ×1 at 0.0000 0.0000 0.1721; neighbours 5 Ag at 2.90–3.14 Å, 5 Dy at 2.95 Å
Ag ×1 at 0.5000 0.5000 0.6743; neighbours 9 Ag at 2.92–3.61 Å, 5 Dy at 3.04–3.05 Å
Ag ×1 at 0.5000 0.5000 0.3213; neighbours 5 Dy at 2.87–3.01 Å, 4 Cu at 2.90 Å, 5 Ag at 3.23–3.61 Å
Ag ×1 at 0.0000 0.0000 0.8294; neighbours 8 Ag at 2.92–3.61 Å, 5 Dy at 3.03–3.06 Å, 1 Cu at 3.14 Å
Volume 119.4 Å³ per formula unit, formation energy -0.237 eV/atom

SrEuFeWO6
Space group F-43m (No. 216), 40 atoms in the conventional cell
Cell: a = 7.912 Å
Sr ×4 at 0.5000 0.5000 0.5000; neighbours 12 O at 2.80 Å
Eu ×4 at 0.5000 0.5000 0.0000; neighbours 12 O at 2.80 Å
Fe ×4 at 0.2500 0.2500 0.2500; neighbours 6 O at 2.04 Å
W ×4 at 0.7500 0.2500 0.2500; neighbours 6 O at 1.91 Å
O ×24 at 0.9917 0.2500 0.2500; neighbours 1 W at 1.91 Å, 1 Fe at 2.04 Å, 2 Eu at 2.80 Å, 2 Sr at 2.80 Å
Volume 123.8 Å³ per formula unit, formation energy -2.675 eV/atom
Same arrangement of atoms: SrEuNbWO6, BaCaInNbO6, NaPrHfSnO6, KSrNdFeO6

YFe3
Space group R-3m (No. 166), 36 atoms in the conventional cell
Cell: a = 5.139 Å, c = 24.377 Å
Y ×6 at 0.0000 0.0000 0.8582; neighbours 12 Fe at 2.97–3.08 Å, 4 Y at 3.21–3.46 Å
Y ×3 at 0.0000 0.0000 0.0000; neighbours 18 Fe at 2.97–3.24 Å, 2 Y at 3.46 Å
Fe ×18 at 0.9988 0.4994 0.9190; neighbours 7 Fe at 2.46–2.58 Å, 5 Y at 2.97–3.24 Å
Fe ×6 at 0.0000 0.0000 0.6672; neighbours 9 Fe at 2.46–2.97 Å, 3 Y at 2.97 Å
Fe ×3 at 0.6667 0.3333 0.8333; neighbours 6 Fe at 2.56 Å, 6 Y at 3.03 Å
Volume 62.0 Å³ per formula unit, formation energy -0.044 eV/atom
Same arrangement of atoms: LaRh3, SmNi3, GdNi3, SmFe3

Rb5Tm3Br12
Space group P-62m (No. 189), 20 atoms in the conventional cell
Cell: a = 13.677 Å, c = 4.351 Å
Rb ×2 at 0.3333 0.6667 0.5000; neighbours 9 Br at 3.42–3.97 Å
Rb ×3 at 0.7164 0.0000 0.5000; neighbours 7 Br at 3.37–3.42 Å
Tm ×3 at 0.3312 0.0000 0.0000; neighbours 6 Br at 2.82–2.92 Å
Br ×3 at 0.1893 0.0000 0.5000; neighbours 2 Tm at 2.92 Å, 2 Rb at 3.42 Å
Br ×3 at 0.4680 0.0000 0.5000; neighbours 2 Tm at 2.87 Å, 3 Rb at 3.40–3.97 Å
Br ×6 at 0.2382 0.4450 0.0000; neighbours 1 Tm at 2.82 Å, 4 Rb at 3.37–3.42 Å
Volume 704.9 Å³ per formula unit, formation energy -2.089 eV/atom
Same arrangement of atoms: Rb5Dy3I12, Rb5Tm3I12, K5Dy3I12, Eu5Zr3S12